Relaxed crystal structures (computed, ±5 kJ/mol per atom)

### LaTaN3
Space group P2_1/c (No. 14), 20 atoms in the conventional cell
Cell: a = 7.062 Å, b = 5.696 Å, c = 8.281 Å, β = 125.74 °
La ×4 at 0.2381 0.2471 0.1207; neighbours 10 N at 2.46–3.17 Å
Ta ×4 at 0.2303 0.7230 0.3611; neighbours 6 N at 1.98–2.14 Å
N ×4 at 0.7272 0.2430 0.8625; neighbours 2 Ta at 2.05–2.13 Å, 4 La at 2.80–2.93 Å
N ×4 at 0.9408 0.5346 0.2151; neighbours 2 Ta at 1.98–2.03 Å, 4 La at 2.60–3.17 Å
N ×4 at 0.5821 0.8990 0.0405; neighbours 1 N at 1.49 Å, 2 Ta at 2.13 Å, 2 La at 2.46 Å
Volume 67.6 Å³ per formula unit, formation energy -578 kJ/mol

### La3Ta2N6
Space group I4/mmm (No. 139), 22 atoms in the conventional cell
Cell: a = 4.055 Å, c = 20.114 Å
La ×4 at 0.5000 0.5000 0.6802; neighbours 9 N at 2.46–2.89 Å
La ×2 at 0.5000 0.5000 0.5000; neighbours 8 N at 2.66 Å
Ta ×4 at 0.0000 0.0000 0.6003; neighbours 5 N at 1.95–2.05 Å
N ×8 at 0.0000 0.5000 0.5856; neighbours 2 Ta at 2.05 Å, 4 La at 2.66–2.78 Å
N ×4 at 0.0000 0.0000 0.6973; neighbours 1 Ta at 1.95 Å, 5 La at 2.46–2.89 Å
Volume 165.3 Å³ per formula unit, formation energy -1579 kJ/mol

### LaTcN3
Space group P-1 (No. 2), 20 atoms in the conventional cell
Cell: a = 6.103 Å, b = 7.129 Å, c = 7.384 Å, α = 89.87 °, β = 79.62 °, γ = 78.50 °
La ×2 at 0.7426 0.9504 0.1310; neighbours 7 N at 2.36–2.93 Å
La ×2 at 0.7613 0.2942 0.6365; neighbours 9 N at 2.46–3.22 Å
Tc ×2 at 0.7658 0.4103 0.1800; neighbours 4 N at 1.74–1.97 Å
Tc ×2 at 0.7416 0.7866 0.6409; neighbours 4 N at 1.77–1.90 Å
N ×2 at 0.3215 0.0151 0.2011; neighbours 1 Tc at 1.77 Å, 3 La at 2.48–2.60 Å
N ×2 at 0.1576 0.1143 0.5775; neighbours 1 Tc at 1.81 Å, 3 La at 2.36–3.22 Å
N ×2 at 0.0049 0.3933 0.3268; neighbours 2 Tc at 1.85–1.95 Å, 2 La at 2.67–2.91 Å
N ×2 at 0.8665 0.2532 0.9810; neighbours 1 Tc at 1.79 Å, 3 La at 2.53–2.73 Å
N ×2 at 0.3756 0.3579 0.8496; neighbours 1 Tc at 1.74 Å, 2 La at 2.44–2.54 Å
N ×2 at 0.5317 0.3053 0.3461; neighbours 2 Tc at 1.90–1.97 Å, 3 La at 2.76–3.04 Å
Volume 77.4 Å³ per formula unit, formation energy -230 kJ/mol

### La4Te3N2
Space group Pnma (No. 62), 36 atoms in the conventional cell
Cell: a = 7.433 Å, b = 11.782 Å, c = 11.556 Å
La ×8 at 0.6492 0.5512 0.1100; neighbours 2 N at 2.33–2.40 Å, 5 Te at 3.37–3.55 Å
La ×4 at 0.2212 0.7500 0.0295; neighbours 2 N at 2.36 Å, 6 Te at 3.14–4.20 Å
La ×4 at 0.9090 0.2500 0.3398; neighbours 2 N at 2.36 Å, 4 Te at 3.27–3.33 Å
Te ×8 at 0.9336 0.9229 0.8647; neighbours 7 La at 3.27–4.20 Å
Te ×4 at 0.4192 0.7500 0.2699; neighbours 6 La at 3.14–3.44 Å
N ×8 at 0.0549 0.1218 0.4658; neighbours 4 La at 2.33–2.40 Å
Volume 253.0 Å³ per formula unit, formation energy -1554 kJ/mol